Crystal structure (calculated, machine-learned potential, ±0.03 eV per atom)

### Li3BiB2O6
Space group P2_1/c (No. 14), 48 atoms in the conventional cell
Cell: a = 8.921 Å, b = 6.342 Å, c = 10.133 Å, β = 117.55 °
Li ×4 at 0.1090 0.2419 0.4777; neighbours 4 O at 1.92–2.05 Å
Li ×4 at 0.2046 0.9394 0.6692; neighbours 4 O at 1.93–2.07 Å
Li ×4 at 0.3429 0.7260 0.5501; neighbours 4 O at 1.85–1.97 Å
Bi ×4 at 0.3091 0.4722 0.7973; neighbours 8 O at 2.29–2.72 Å
B ×4 at 0.9588 0.3321 0.1728; neighbours 3 O at 1.38 Å
B ×4 at 0.5492 0.8399 0.8944; neighbours 3 O at 1.37 Å
O ×4 at 0.8870 0.7863 0.3208; neighbours 1 B at 1.38 Å, 2 Li at 1.94–2.03 Å, 1 Bi at 2.29 Å
O ×4 at 0.9188 0.2861 0.2863; neighbours 1 B at 1.38 Å, 2 Li at 1.92–1.98 Å, 1 Bi at 2.37 Å
O ×4 at 0.8374 0.4362 0.0492; neighbours 1 B at 1.39 Å, 3 Li at 1.97–2.07 Å, 1 Bi at 2.52 Å
O ×4 at 0.5110 0.7370 0.9939; neighbours 1 B at 1.37 Å, 1 Li at 1.85 Å, 2 Bi at 2.38–2.59 Å
O ×4 at 0.2956 0.4350 0.5613; neighbours 1 B at 1.38 Å, 2 Li at 1.91 Å, 1 Bi at 2.35 Å
O ×4 at 0.4336 0.8369 0.7457; neighbours 1 B at 1.38 Å, 2 Li at 1.90–1.93 Å, 2 Bi at 2.67–2.72 Å
Volume 127.1 Å³ per formula unit, formation energy -27.48 eV per formula unit